## Relaxed crystal structures (computed, ±0.04 eV per atom)

BaUI6
Space group Cc (No. 9), 32 atoms in the conventional cell
Cell: a = 8.179 Å, b = 13.773 Å, c = 13.443 Å, β = 102.30 °
Ba ×4 at 0.2277 0.4196 0.9449; neighbours 7 I at 3.38–3.92 Å
U ×4 at 0.7518 0.4176 0.5130; neighbours 6 I at 2.97–3.05 Å
I ×4 at 0.8048 0.4130 0.8833; neighbours 1 U at 3.00 Å, 1 Ba at 3.38 Å
I ×4 at 0.9048 0.7108 0.8748; neighbours 1 U at 3.02 Å, 1 Ba at 3.44 Å
I ×4 at 0.1709 0.7472 0.6287; neighbours 1 U at 2.97 Å, 1 Ba at 3.48 Å
I ×4 at 0.9171 0.8815 0.3752; neighbours 1 U at 3.00 Å, 1 Ba at 3.38 Å
I ×4 at 0.5932 0.5614 0.6272; neighbours 1 U at 2.97 Å, 1 Ba at 3.45 Å
I ×4 at 0.0997 0.5567 0.1477; neighbours 1 U at 3.05 Å, 2 Ba at 3.65–3.92 Å
Volume 369.9 Å³ per formula unit, formation energy -11.56 eV per formula unit

Ba3YI9
Space group P2_1/c (No. 14), 52 atoms in the conventional cell
Cell: a = 8.142 Å, b = 13.365 Å, c = 21.238 Å, β = 105.22 °
Ba ×4 at 0.2028 0.5599 0.4064; neighbours 8 I at 3.51–3.68 Å
Ba ×4 at 0.7342 0.6664 0.9741; neighbours 8 I at 3.39–3.85 Å
Ba ×4 at 0.3573 0.7687 0.1714; neighbours 8 I at 3.43–4.29 Å
Y ×4 at 0.0380 0.4995 0.8201; neighbours 6 I at 2.96–3.07 Å
I ×4 at 0.6068 0.5326 0.0951; neighbours 1 Y at 3.01 Å, 3 Ba at 3.50–4.29 Å
I ×4 at 0.1332 0.5702 0.0750; neighbours 1 Y at 3.07 Å, 3 Ba at 3.55–3.63 Å
I ×4 at 0.1911 0.5023 0.7061; neighbours 1 Y at 3.00 Å, 2 Ba at 3.50–3.56 Å
I ×4 at 0.6936 0.5447 0.7333; neighbours 1 Y at 2.99 Å, 2 Ba at 3.57–3.68 Å
I ×4 at 0.9760 0.7187 0.2049; neighbours 1 Y at 2.96 Å, 1 Ba at 3.43 Å
I ×4 at 0.4796 0.7238 0.3397; neighbours 3 Ba at 3.39–3.68 Å
I ×4 at 0.0107 0.6367 0.5346; neighbours 4 Ba at 3.48–3.70 Å
I ×4 at 0.5163 0.6493 0.5419; neighbours 4 Ba at 3.51–3.60 Å
I ×4 at 0.0395 0.6959 0.8880; neighbours 1 Y at 2.99 Å, 2 Ba at 3.47–3.51 Å
Volume 557.5 Å³ per formula unit, formation energy -24.83 eV per formula unit

Ba3YI9
Space group Pc (No. 7), 52 atoms in the conventional cell
Cell: a = 8.464 Å, b = 7.740 Å, c = 32.796 Å, β = 91.82 °
Ba ×2 at 0.6781 0.9719 0.0653; neighbours 7 I at 3.40–3.55 Å
Ba ×2 at 0.7004 0.0101 0.3084; neighbours 8 I at 3.35–3.67 Å
Ba ×2 at 0.3233 0.9824 0.4272; neighbours 8 I at 3.37–4.12 Å
Ba ×2 at 0.2845 0.9789 0.1915; neighbours 8 I at 3.38–3.83 Å
Ba ×2 at 0.2179 0.5398 0.3080; neighbours 9 I at 3.35–4.41 Å
Ba ×2 at 0.1778 0.5233 0.0715; neighbours 8 I at 3.35–4.37 Å
Y ×2 at 0.8012 0.5256 0.1939; neighbours 8 I at 3.04–3.35 Å
Y ×2 at 0.8334 0.5507 0.4340; neighbours 7 I at 3.07–3.35 Å
I ×2 at 0.9678 0.8049 0.1332; neighbours 1 Y at 3.29 Å, 3 Ba at 3.50 Å
I ×2 at 0.9757 0.8255 0.2468; neighbours 1 Y at 3.23 Å, 3 Ba at 3.44–3.59 Å
I ×2 at 0.9873 0.8179 0.3735; neighbours 1 Y at 3.18 Å, 3 Ba at 3.51–3.65 Å
I ×2 at 0.8933 0.7022 0.0054; neighbours 1 Y at 3.08 Å, 2 Ba at 3.43–3.48 Å
I ×2 at 0.8421 0.3371 0.1088; neighbours 1 Y at 3.18 Å, 2 Ba at 3.44 Å
I ×2 at 0.8455 0.4058 0.2918; neighbours 2 Ba at 3.35 Å, 1 Y at 3.35 Å
I ×2 at 0.6382 0.1785 0.2043; neighbours 1 Y at 3.04 Å, 2 Ba at 3.38–3.67 Å
I ×2 at 0.6608 0.2196 0.4022; neighbours 1 Y at 3.11 Å, 2 Ba at 3.50 Å
I ×2 at 0.5924 0.7293 0.4877; neighbours 1 Y at 3.07 Å, 2 Ba at 3.50–3.56 Å
I ×2 at 0.5130 0.6700 0.1336; neighbours 1 Y at 3.29 Å, 3 Ba at 3.55–3.65 Å
I ×2 at 0.5218 0.6884 0.2470; neighbours 1 Y at 3.24 Å, 3 Ba at 3.49–3.51 Å
I ×2 at 0.5404 0.6882 0.3711; neighbours 1 Y at 3.35 Å, 3 Ba at 3.49–3.56 Å
I ×2 at 0.3985 0.7577 0.0078; neighbours 3 Ba at 3.37–3.41 Å
I ×2 at 0.3299 0.1369 0.0965; neighbours 3 Ba at 3.35–3.40 Å
I ×2 at 0.3082 0.1005 0.3047; neighbours 5 Ba at 3.39–4.41 Å
I ×2 at 0.1462 0.4009 0.2011; neighbours 1 Y at 3.08 Å, 3 Ba at 3.49–4.37 Å
I ×2 at 0.1266 0.3638 0.4024; neighbours 1 Y at 3.08 Å, 2 Ba at 3.47–3.49 Å
I ×2 at 0.0655 0.7612 0.4905; neighbours 1 Y at 3.12 Å, 2 Ba at 3.50–3.56 Å
Volume 536.9 Å³ per formula unit, formation energy -24.90 eV per formula unit


## Relaxed crystal structure (±0.03 eV per atom)

### Ba2YI7
Space group P2_1/c (No. 14), 40 atoms in the conventional cell
Cell: a = 7.710 Å, b = 17.439 Å, c = 11.856 Å, β = 90.51 °
Ba ×4 at 0.2335 0.2217 0.4556
Ba ×4 at 0.2304 0.5585 0.3229
Y ×4 at 0.2814 0.8710 0.2784
I ×4 at 0.8010 0.1405 0.4712
I ×4 at 0.4958 0.3967 0.4344
I ×4 at 0.9908 0.3945 0.4222
I ×4 at 0.6324 0.9302 0.3802
I ×4 at 0.0037 0.7395 0.2980
I ×4 at 0.4998 0.7224 0.2886
I ×4 at 0.1995 0.0414 0.2871
Volume 398.5 Å³ per formula unit, formation energy -18.84 eV per formula unit